Crystal structures of RbK3 (computed, machine-learned potential, ±3 kJ/mol)

A) P6_3/mmc, 298.1 Å³ per formula unit, relative energy 0.8 kJ/mol; a = 9.458 Å, c = 7.695 Å
   K (0.329, 0.165, 0.750): 8 K at 4.67–4.78 Å, 4 Rb at 4.73 Å
   Rb (0.667, 0.333, 0.250): 12 K at 4.73 Å
B) Fm-3m, 293.0 Å³ per formula unit, relative energy 1.5 kJ/mol; a = 10.544 Å
   K (0.250, 0.750, 0.250): 4 Rb at 4.57 Å, 4 K at 4.57 Å
   K (0.000, 0.000, 0.000): 8 K at 4.57 Å, 6 Rb at 5.27 Å
   Rb (0.500, 0.000, 0.000): 14 K at 4.57–5.27 Å
C) I4/mmm, 300.5 Å³ per formula unit, relative energy 0.0 kJ/mol; a = 6.705 Å, c = 13.366 Å
   K (0.000, 0.500, 0.250): 8 K at 4.73 Å, 4 Rb at 4.73 Å
   K (0.000, 0.000, 0.500): 8 K at 4.73 Å, 4 Rb at 4.74 Å
   Rb (0.000, 0.000, 0.000): 12 K at 4.73 Å

Crystal structures of RbKMg14 (±2 kcal/mol)

A) Amm2, 422.9 Å³ per formula unit, relative energy 0.0 kcal/mol
   K: 2 Rb at 3.27 Å, 12 Mg at 3.33–4.20 Å
   Rb: 2 K at 3.27 Å, 12 Mg at 3.33–4.22 Å
   Mg: 6 to 12 Mg at 3.07–3.49 Å, 0 to 2 K at 3.33–4.20 Å, 0 to 2 Rb at 3.33–4.22 Å
B) P-6m2, 431.4 Å³ per formula unit, relative energy 12.9 kcal/mol
   K: 12 Mg at 3.39–3.42 Å
   Rb: 12 Mg at 3.42–3.44 Å
   Mg: 8 to 12 Mg at 3.13–3.51 Å, 0 to 2 K at 3.39–3.42 Å, 0 to 2 Rb at 3.42–3.44 Å

Crystal structures of RbKMg14O15 (±5 kcal/mol)

A) Pmm2, 334.0 Å³ per formula unit, relative energy 17.3 kcal/mol
   K: 10 O at 2.29–3.46 Å
   Rb: 11 O at 2.44–3.66 Å
   Mg: 3 to 6 O at 1.88–2.55 Å
   O: 3 to 6 Mg at 1.88–2.55 Å, 0 to 2 K at 2.29–3.46 Å, 0 to 2 Rb at 2.44–3.66 Å

B) Pm, 380.0 Å³ per formula unit, relative energy 0.0 kcal/mol
   K: 4 O at 2.48–2.79 Å
   Rb: 10 O at 2.66–3.75 Å
   Mg: 3 to 5 O at 1.91–2.40 Å
   O: 2 to 5 Mg at 1.91–2.40 Å, 0 to 2 Rb at 2.66–3.75 Å, 0 to 2 K at 2.48–2.79 Å

C) Pmm2, 327.7 Å³ per formula unit, relative energy 60.9 kcal/mol
   K: 6 O at 2.22–2.44 Å
   Rb: 11 O at 2.33–3.66 Å
   Mg: 4 to 6 O at 1.85–2.41 Å
   O: 4 to 6 Mg at 1.85–2.41 Å, 0 to 2 K at 2.22–2.44 Å, 0 to 2 Rb at 2.33–3.66 Å

D) Pmm2, 351.4 Å³ per formula unit, relative energy 18.7 kcal/mol
   K: 8 O at 2.35–3.05 Å
   Rb: 10 O at 2.50–3.73 Å
   Mg: 3 to 6 O at 1.89–2.40 Å
   O: 3 to 6 Mg at 1.89–2.40 Å, 0 to 2 Rb at 2.50–3.73 Å, 0 to 2 K at 2.35–3.05 Å

Crystal structures of RbKMg6 (±1.2 kcal/mol)

a) Amm2, 261.9 Å³ per formula unit, relative energy 11.7 kcal/mol; a = 5.109 Å, b = 6.531 Å, c = 15.696 Å
   K: 2 Rb at 3.27 Å, 8 Mg at 3.80–4.15 Å
   Rb: 2 K at 3.27 Å, 10 Mg at 3.78–4.48 Å, 2 Rb at 5.11 Å
   Mg: 6 to 8 Mg at 3.10–3.30 Å, 0 to 2 Rb at 3.78–4.48 Å, 0 to 2 K at 3.80–4.15 Å
b) Pm, 263.9 Å³ per formula unit, relative energy 0.0 kcal/mol; a = 8.920 Å, b = 5.157 Å, c = 11.526 Å, β = 95.5 °
   K: 8 Mg at 3.75–4.19 Å, 4 Rb at 3.76–4.08 Å
   Rb: 4 K at 3.76–4.08 Å, 8 Mg at 3.85–4.24 Å, 2 Rb at 5.16 Å
   Mg: 7 to 10 Mg at 3.02–3.34 Å, 0 to 2 K at 3.75–4.19 Å, 0 to 2 Rb at 3.85–4.24 Å